## Relaxed crystal structures (computed, ±0.03 eV/atom)

### BePO4
Space group C2 (No. 5), 12 atoms in the conventional cell
Cell: a = 6.133 Å, b = 7.504 Å, c = 4.285 Å, β = 131.53 °
Be ×2 at 0.5000 0.2390 0.5000; neighbours 4 O at 1.58–1.66 Å
P ×2 at 0.0000 0.0186 0.0000; neighbours 4 O at 1.49–1.56 Å
O ×4 at 0.3758 0.3713 0.1012; neighbours 1 P at 1.56 Å, 1 Be at 1.66 Å
O ×4 at 0.2362 0.1250 0.3749; neighbours 1 P at 1.49 Å, 1 Be at 1.58 Å
Volume 73.8 Å³ per formula unit, formation energy -2.252 eV/atom

### SrCoNdO4
Space group I4mm (No. 107), 14 atoms in the conventional cell
Cell: a = 3.750 Å, c = 12.092 Å
Sr ×2 at 0.0000 0.0000 0.3585; neighbours 9 O at 2.41–2.67 Å
Nd ×2 at 0.5000 0.5000 0.1381; neighbours 9 O at 2.34–2.66 Å
Co ×2 at 0.5000 0.5000 0.4947; neighbours 6 O at 1.88–1.99 Å
O ×2 at 0.0000 0.0000 0.1589; neighbours 1 Co at 1.99 Å, 1 Sr at 2.41 Å, 4 Nd at 2.66 Å
O ×2 at 0.5000 0.5000 0.3314; neighbours 1 Co at 1.97 Å, 1 Nd at 2.34 Å, 4 Sr at 2.67 Å
O ×4 at 0.5000 0.0000 0.0092; neighbours 2 Co at 1.88 Å, 2 Nd at 2.44 Å, 2 Sr at 2.61 Å
Volume 85.0 Å³ per formula unit, formation energy -2.742 eV/atom

### Rb3Cu8S6
Space group C2/m (No. 12), 34 atoms in the conventional cell
Cell: a = 17.661 Å, b = 3.838 Å, c = 9.878 Å, β = 106.19 °
Rb ×4 at 0.8083 0.5000 0.1986; neighbours 7 S at 3.29–3.74 Å
Rb ×2 at 0.5000 0.0000 0.5000; neighbours 8 S at 3.39 Å
Cu ×4 at 0.5153 0.0000 0.1421; neighbours 3 S at 2.31–2.36 Å
Cu ×4 at 0.9119 0.0000 0.9697; neighbours 3 S at 2.25–2.37 Å
Cu ×4 at 0.6001 0.5000 0.2900; neighbours 4 S at 2.24–2.64 Å
Cu ×4 at 0.8000 0.5000 0.5791; neighbours 4 S at 2.35–2.55 Å
S ×4 at 0.6506 0.0000 0.1528; neighbours 6 Cu at 2.36–2.64 Å, 3 Rb at 3.31–3.74 Å
S ×4 at 0.8388 0.0000 0.4788; neighbours 4 Cu at 2.24–2.36 Å, 4 Rb at 3.29–3.39 Å
S ×4 at 0.5384 0.5000 0.7941; neighbours 4 Cu at 2.25–2.35 Å, 4 Rb at 3.30–3.39 Å
Volume 321.5 Å³ per formula unit, formation energy -0.648 eV/atom